Relaxed crystal structures (calculated, from a machine-learned potential, ±1.2 kcal/mol per atom)

Rb2HgRhF6
Space group Fm-3m (No. 225), 40 atoms in the conventional cell
Cell: a = 8.770 Å
Rb ×8 at 0.2500 0.7500 0.7500; neighbours 12 F at 3.11 Å
Hg ×4 at 0.0000 0.0000 0.0000; neighbours 6 F at 2.38 Å
Rh ×4 at 0.5000 0.5000 0.5000; neighbours 6 F at 2.01 Å
F ×24 at 0.7287 0.5000 0.5000; neighbours 1 Rh at 2.01 Å, 1 Hg at 2.38 Å, 4 Rb at 3.11 Å
Volume 168.6 Å³ per formula unit, formation energy -473 kcal/mol
Same arrangement of atoms: Cs2NaScF6, LaEu2SbO6, Ca2LaSbO6, Rb2TlCuBr6

---

Ca4As2O
Space group I4/mmm (No. 139), 14 atoms in the conventional cell
Cell: a = 4.523 Å, c = 15.348 Å
Ca ×4 at 0.5000 0.5000 0.1716; neighbours 1 O at 2.63 Å, 5 As at 2.94–3.24 Å
Ca ×4 at 0.0000 0.5000 0.5000; neighbours 2 O at 2.26 Å, 4 As at 3.09 Å
As ×4 at 0.5000 0.5000 0.3632; neighbours 9 Ca at 2.94–3.24 Å
O ×2 at 0.5000 0.5000 0.0000; neighbours 6 Ca at 2.26–2.63 Å
Volume 157.0 Å³ per formula unit, formation energy -310 kcal/mol
Same arrangement of atoms: Ba4Sb2O, Eu4As2O, Sr4P2O, Sr4As2O

---

Ce5Rh4Sn10
Space group P4/mbm (No. 127), 38 atoms in the conventional cell
Cell: a = 13.966 Å, c = 4.590 Å
Ce ×2 at 0.5000 0.5000 0.0000; neighbours 12 Sn at 3.24–3.51 Å, 4 Rh at 3.44 Å, 2 Ce at 4.59 Å
Ce ×4 at 0.6786 0.1786 0.5000; neighbours 8 Sn at 3.14–3.32 Å, 4 Rh at 3.27 Å, 5 Ce at 4.14–4.59 Å
Ce ×4 at 0.8904 0.3904 0.5000; neighbours 10 Sn at 3.45–3.57 Å, 4 Rh at 3.63 Å, 6 Ce at 4.14–4.59 Å
Sn ×4 at 0.5701 0.0701 0.0000; neighbours 2 Rh at 2.65 Å, 1 Sn at 2.77 Å, 6 Ce at 3.14–3.45 Å
Sn ×8 at 0.6529 0.6998 0.0000; neighbours 2 Rh at 2.63–2.70 Å, 3 Sn at 2.91–3.19 Å, 5 Ce at 3.30–3.57 Å
Sn ×8 at 0.6634 0.5013 0.5000; neighbours 2 Rh at 2.59 Å, 4 Sn at 3.19–3.23 Å, 4 Ce at 3.24–3.53 Å
Rh ×8 at 0.7448 0.5300 0.0000; neighbours 5 Sn at 2.59–2.70 Å, 5 Ce at 3.27–3.63 Å
Volume 447.7 Å³ per formula unit, formation energy -384 kcal/mol
Same arrangement of atoms: La5Ir4Sn10, Pr5Rh4Sn10, Sm5Rh4Sn10, Pr5Ir4Sn10

### SrCu2As2
Space group I4/mmm (No. 139), 10 atoms in the conventional cell
Cell: a = 4.212 Å, c = 10.498 Å
Sr ×2 at 0.0000 0.0000 0.0000; neighbours 8 As at 3.26 Å, 8 Cu at 3.36 Å, 4 Sr at 4.21 Å
Cu ×4 at 0.0000 0.5000 0.7500; neighbours 4 As at 2.48 Å, 4 Cu at 2.98 Å, 4 Sr at 3.36 Å
As ×4 at 0.0000 0.0000 0.6254; neighbours 4 Cu at 2.48 Å, 1 As at 2.63 Å, 4 Sr at 3.26 Å
Volume 93.1 Å³ per formula unit, formation energy -72 kcal/mol
Same arrangement of atoms: ErPd2Si2, GdMn2Si2, BaMg2In2, SrMn2Ge2

---

### ErPt3
Space group Pm-3m (No. 221), 4 atoms in the conventional cell
Cell: a = 4.047 Å
Er ×1 at 0.0000 0.0000 0.0000; neighbours 12 Pt at 2.86 Å, 6 Er at 4.05 Å
Pt ×3 at 0.0000 0.5000 0.5000; neighbours 8 Pt at 2.86 Å, 4 Er at 2.86 Å
Volume 66.3 Å³ per formula unit, formation energy -95 kcal/mol
Same arrangement of atoms: GdPd3, CeNd3, NdDy3, MnCo3

---

### LiFe8O12
Space group P1 (No. 1), 21 atoms in the conventional cell
Cell: a = 5.202 Å, b = 5.219 Å, c = 8.875 Å, α = 106.78 °, β = 90.26 °, γ = 91.03 °
Li ×1 at 0.6917 0.1890 0.4962; neighbours 4 O at 1.85–2.01 Å
Fe ×1 at 0.7533 0.4883 0.9104; neighbours 6 O at 1.97–2.08 Å
Fe ×1 at 0.8007 0.9141 0.6960; neighbours 4 O at 1.81–1.95 Å
Fe ×1 at 0.7967 0.5944 0.3110; neighbours 4 O at 1.80–1.95 Å
Fe ×1 at 0.7436 0.0121 0.0928; neighbours 6 O at 1.98–2.28 Å
Fe ×1 at 0.2592 0.5088 0.0914; neighbours 6 O at 1.92–2.14 Å
Fe ×1 at 0.1970 0.0977 0.3139; neighbours 4 O at 1.82–1.93 Å
Fe ×1 at 0.2159 0.4265 0.6961; neighbours 4 O at 1.81–1.97 Å
Fe ×1 at 0.2645 0.9841 0.9102; neighbours 6 O at 1.94–2.12 Å
O ×1 at 0.6137 0.6618 0.1350; neighbours 4 Fe at 1.95–2.08 Å
O ×1 at 0.8637 0.2386 0.3147; neighbours 3 Fe at 1.89–2.07 Å, 1 Li at 1.93 Å
O ×1 at 0.8744 0.2844 0.7008; neighbours 3 Fe at 1.92–1.97 Å, 1 Li at 1.97 Å
O ×1 at 0.6039 0.8074 0.8529; neighbours 4 Fe at 1.93–2.20 Å
O ×1 at 0.4009 0.3164 0.8606; neighbours 4 Fe at 1.97–2.14 Å
O ×1 at 0.1298 0.7847 0.7050; neighbours 3 Fe at 1.86–1.94 Å
O ×1 at 0.1297 0.7273 0.2878; neighbours 3 Fe at 1.89–1.92 Å
O ×1 at 0.3788 0.1732 0.1424; neighbours 4 Fe at 1.93–2.09 Å
O ×1 at 0.0666 0.7286 0.9877; neighbours 4 Fe at 1.95–2.28 Å
O ×1 at 0.3451 0.2672 0.5035; neighbours 2 Fe at 1.81 Å, 1 Li at 1.85 Å
O ×1 at 0.9530 0.2413 0.9959; neighbours 4 Fe at 1.98–2.12 Å
O ×1 at 0.6804 0.8041 0.4957; neighbours 2 Fe at 1.80 Å, 1 Li at 2.01 Å
Volume 230.6 Å³ per formula unit, formation energy -797 kcal/mol

---

### Cs2CuNbF6
Space group I4/mmm (No. 139), 20 atoms in the conventional cell
Cell: a = 6.617 Å, c = 8.148 Å
Cs ×4 at 0.0000 0.5000 0.7500; neighbours 12 F at 3.12–3.31 Å
Nb ×2 at 0.0000 0.0000 0.0000; neighbours 6 F at 2.04–2.16 Å
Cu ×2 at 0.5000 0.5000 0.0000; neighbours 2 F at 1.91 Å
F ×4 at 0.0000 0.0000 0.7346; neighbours 1 Cu at 1.91 Å, 1 Nb at 2.16 Å, 4 Cs at 3.31 Å
F ×8 at 0.2183 0.7817 0.0000; neighbours 1 Nb at 2.04 Å, 4 Cs at 3.12 Å
Volume 178.4 Å³ per formula unit, formation energy -610 kcal/mol